## Relaxed crystal structures (calculated, machine-learned potential, ±5 kJ/mol per atom)

Sr2Fe2S2OF2
Space group I4/mmm (No. 139), 18 atoms in the conventional cell
Cell: a = 4.008 Å, c = 17.889 Å
Sr ×4 at 0.5000 0.5000 0.8292
Fe ×4 at 0.5000 0.0000 0.5000
S ×4 at 0.5000 0.5000 0.5939
O ×2 at 0.0000 0.0000 0.5000
F ×4 at 0.0000 0.5000 0.7500
Volume 143.7 Å³ per formula unit, formation energy -2105 kJ/mol

---

LaCu4Al
Space group Cmmm (No. 65), 12 atoms in the conventional cell
Cell: a = 5.272 Å, b = 8.906 Å, c = 4.177 Å
La ×2 at 0.5000 0.0000 0.5000
Al ×2 at 0.0000 0.0000 0.0000
Cu ×4 at 0.5000 0.3344 0.5000
Cu ×4 at 0.7500 0.7500 0.0000
Volume 98.1 Å³ per formula unit, formation energy -155 kJ/mol

---

BaAl2O6
Space group P2_1 (No. 4), 36 atoms in the conventional cell
Cell: a = 5.490 Å, b = 10.906 Å, c = 9.572 Å, β = 90.27 °
Ba ×2 at 0.3790 0.3356 0.9734
Ba ×2 at 0.1147 0.8432 0.4559
Al ×2 at 0.3998 0.1610 0.6652
Al ×2 at 0.0949 0.6564 0.1502
Al ×2 at 0.3726 0.2072 0.3341
Al ×2 at 0.1402 0.7008 0.8150
O ×2 at 0.4502 0.2305 0.5060
O ×2 at 0.0514 0.7176 0.9859
O ×2 at 0.3838 0.0039 0.6106
O ×2 at 0.0832 0.4949 0.1146
O ×2 at 0.6351 0.2036 0.7750
O ×2 at 0.8647 0.7118 0.2563
O ×2 at 0.3864 0.0227 0.1655
O ×2 at 0.2432 0.5224 0.6573
O ×2 at 0.5764 0.2638 0.2149
O ×2 at 0.9283 0.7453 0.6916
O ×2 at 0.1845 0.5296 0.7934
O ×2 at 0.3783 0.0336 0.3039
Volume 143.3 Å³ per formula unit, formation energy -2099 kJ/mol

---

K5Mn2B2P5O21
Space group Pc (No. 7), 140 atoms in the conventional cell
Cell: a = 14.695 Å, b = 9.047 Å, c = 17.897 Å, β = 127.29 °
K: neighbours 8 to 11 O at 2.50–3.52 Å
Mn: neighbours 5 to 6 O at 1.85–2.23 Å
B: neighbours 4 O at 1.43–1.49 Å
P: neighbours 4 O at 1.49–1.60 Å
O: neighbours 0 to 1 P at 1.49–1.60 Å, 0 to 1 Mn at 1.85–2.23 Å, 0 to 5 K at 2.50–3.52 Å, 0 to 2 B at 1.43–1.49 Å
Volume 473.3 Å³ per formula unit, formation energy -8610 kJ/mol

---

B
Space group P4_2/nnm (No. 134), 48 atoms in the conventional cell, origin choice 2
Cell: a = 8.561 Å, c = 5.004 Å
B ×16 at 0.6673 0.5806 0.6564
B ×16 at 0.9763 0.3326 0.1577
B ×8 at 0.1267 0.8733 0.3640
B ×8 at 0.0046 0.5046 0.3325
Volume 7.6 Å³ per formula unit, formation energy 18 kJ/mol

---

La2WO6
Space group C2/c (No. 15), 72 atoms in the conventional cell
Cell: a = 16.838 Å, b = 11.556 Å, c = 5.617 Å, β = 107.56 °
La ×8 at 0.3248 0.6156 0.1120
La ×4 at 0.0000 0.3698 0.2500
La ×4 at 0.0000 0.8886 0.2500
W ×8 at 0.1521 0.6478 0.4388
O ×8 at 0.4069 0.4867 0.4223
O ×8 at 0.2296 0.2968 0.2225
O ×8 at 0.2280 0.5554 0.3616
O ×8 at 0.1057 0.7208 0.1397
O ×8 at 0.0814 0.5380 0.4806
O ×8 at 0.0786 0.2419 0.0814
Volume 130.3 Å³ per formula unit, formation energy -2825 kJ/mol

## Relaxed crystal structure (±0.03 eV per atom)

### CsTaS3
Space group P6_3mc (No. 186), 10 atoms in the conventional cell
Cell: a = 7.225 Å, c = 5.984 Å
Cs ×2; neighbours 12 S at 3.61–3.73 Å
Ta ×2; neighbours 6 S at 2.31–2.66 Å
S ×6; neighbours 2 Ta at 2.31–2.66 Å, 4 Cs at 3.61–3.73 Å
Volume 135.3 Å³ per formula unit, formation energy −6.55 eV per formula unit
Same arrangement of atoms: CsTaSe3